Crystal structures of KZnH5P2O9 (calculated, from a machine-learned potential, ±12 kJ/mol)

1) P-1, 200.2 Å³ per formula unit, energy above the lowest 0.0 kJ/mol; a = 7.552 Å, b = 7.759 Å, c = 7.929 Å, α = 64.6 °, β = 84.6 °, γ = 72.6 °
   K: 10 O at 2.78–3.49 Å
   Zn: 4 O at 1.92–1.96 Å
   P: 4 O at 1.50–1.58 Å
   H: 1 O at 0.97–1.01 Å
   O: 0 to 1 P at 1.50–1.58 Å, 0 to 2 K at 2.78–3.49 Å, 0 to 2 H at 0.97–1.01 Å, 0 to 1 Zn at 1.92–1.96 Å
2) Pna2_1, 192.4 Å³ per formula unit, energy above the lowest 2.6 kJ/mol; a = 15.395 Å, b = 6.451 Å, c = 7.750 Å
   K: 9 O at 2.76–3.33 Å
   Zn: 6 O at 2.05–2.15 Å
   P: 4 O at 1.49–1.63 Å
   H: 1 O at 0.97–1.03 Å
   O: 0 to 2 P at 1.49–1.63 Å, 0 to 1 Zn at 2.05–2.15 Å, 0 to 2 K at 2.76–3.33 Å, 0 to 2 H at 0.97–1.03 Å


Crystal structures of KZnPO4 (±5 kJ/mol)

1) P6_3, 99.8 Å³ per formula unit, relative energy 0.0 kJ/mol; a = 18.102 Å, c = 8.443 Å
   K: 7 to 12 O at 2.62–3.51 Å
   Zn: 4 O at 1.91–1.96 Å
   P: 4 O at 1.51–1.55 Å
   O: 1 P at 1.51–1.55 Å, 1 Zn at 1.91–1.96 Å, 1 to 3 K at 2.62–3.51 Å

2) Pna2_1, 100.0 Å³ per formula unit, relative energy 7.3 kJ/mol; a = 8.406 Å, b = 8.968 Å, c = 5.308 Å
   K: 10 O at 2.67–3.51 Å
   Zn: 4 O at 1.93–1.95 Å
   P: 4 O at 1.52–1.54 Å
   O: 1 P at 1.52–1.54 Å, 1 Zn at 1.93–1.95 Å, 2 to 3 K at 2.67–3.51 Å


Crystal structures of Kr (±0.15 kcal/mol)

1) Fm-3m, 45.2 Å³ per formula unit, relative energy 0.0 kcal/mol; a = 5.653 Å
   Kr (0.000, 0.000, 0.000): no near neighbours
2) P6_3/mmc, 44.8 Å³ per formula unit, relative energy 0.0 kcal/mol; a = 3.997 Å, c = 6.482 Å
   Kr (0.333, 0.667, 0.250): no near neighbours
3) P6_3/mmc, 44.2 Å³ per formula unit, relative energy 0.0 kcal/mol; a = 3.970 Å, c = 12.958 Å
   Kr (0.000, 0.000, 0.000): no near neighbours
   Kr (0.333, 0.667, 0.250): no near neighbours
4) C2/m, 44.4 Å³ per formula unit, relative energy 0.0 kcal/mol; a = 6.871 Å, b = 3.960 Å, c = 10.058 Å, β = 103.4 °
   Kr (0.000, 0.000, 0.000): no near neighbours
   Kr (0.777, 0.000, 0.334): no near neighbours
5) Im-3m, 46.3 Å³ per formula unit, relative energy 0.1 kcal/mol; a = 4.525 Å
   Kr (0.000, 0.000, 0.000): no near neighbours


Crystal structures of La

1) Fm-3m, 37.0 Å³ per formula unit, energy above the lowest 0.0 kcal/mol
   La: 12 La at 3.74 Å

2) Im-3m, 37.6 Å³ per formula unit, energy above the lowest 2.8 kcal/mol
   La: 14 La at 3.66–4.22 Å

3) P6_3/mmc, 37.3 Å³ per formula unit, energy above the lowest 0.0 kcal/mol
   La: 12 La at 3.74–3.76 Å
   La: 12 La at 3.74–3.76 Å


Crystal structures of La11Mn12O36 (±9 kcal/mol)

A) C2, 691.3 Å³ per formula unit, relative energy 0.0 kcal/mol; a = 9.502 Å, b = 16.470 Å, c = 9.384 Å, β = 109.7 °
   La: 12 O at 2.43–3.10 Å
   Mn: 6 O at 1.92–1.99 Å
   O: 2 Mn at 1.92–1.99 Å, 3 to 4 La at 2.43–3.10 Å

B) Pmmn, 691.9 Å³ per formula unit, relative energy 0.7 kcal/mol; a = 7.694 Å, b = 23.085 Å, c = 7.791 Å
   La: 12 O at 2.44–3.20 Å
   Mn: 6 O at 1.92–1.99 Å
   O: 2 Mn at 1.92–1.99 Å, 3 to 4 La at 2.44–3.20 Å


Crystal structures of La2AgHg (±7 meV/atom)

A) Pm, 111.8 Å³ per formula unit, energy above the lowest 1 meV/atom; a = 5.413 Å, b = 3.814 Å, c = 5.417 Å, β = 90.2 °
   La (0.376, 0.500, 0.870): 4 Hg at 3.30–3.33 Å, 4 Ag at 3.31 Å, 6 La at 3.79–3.88 Å
   La (0.874, 0.500, 0.380): 4 Ag at 3.29–3.33 Å, 4 Hg at 3.31 Å, 6 La at 3.79–3.88 Å
   Ag (0.877, 0.000, 0.884): 8 La at 3.29–3.33 Å
   Hg (0.373, 0.000, 0.366): 8 La at 3.30–3.33 Å

B) Fm-3m, 111.8 Å³ per formula unit, energy above the lowest 0 meV/atom; a = 7.648 Å
   La (0.250, 0.750, 0.750): 4 Hg at 3.31 Å, 4 Ag at 3.31 Å, 6 La at 3.82 Å
   Ag (0.000, 0.000, 0.000): 8 La at 3.31 Å
   Hg (0.000, 0.500, 0.000): 8 La at 3.31 Å